# Reaction energies between solids at 0 K (computed)

3 CdI2 + 2 NdBr3 -> 3 CdBr2 + 2 NdI3   196 ± 12 kJ/mol
SrCl2 + ZnF2 -> SrF2 + ZnCl2   −42 ± 4 kJ/mol
SrS + BaTe -> SrTe + BaS   22 ± 12 kJ/mol
K2S + Cs2O -> K2O + Cs2S   −9 ± 13 kJ/mol
K2Se + 2 CsF -> 2 KF + Cs2Se   −29 ± 20 kJ/mol
3 CsCl + LaBr3 -> 3 CsBr + LaCl3   −59 ± 7 kJ/mol

---

3 Na2Te + Sc2Se3 ⟶ 3 Na2Se + Sc2Te3   29 ± 10 kcal/mol
4 LaI3 + 3 ZrCl4 ⟶ 4 LaCl3 + 3 ZrI4   -33 ± 5 kcal/mol
2 GaN + Sc2Te3 ⟶ Ga2Te3 + 2 ScN   -16 ± 7 kcal/mol
Rb2S + SrI2 ⟶ 2 RbI + SrS   -54 ± 3 kcal/mol

---

2 Li3N + 3 CdBr2 = 6 LiBr + Cd3N2   -588 ± 60 kJ/mol
2 AgBr + MgCl2 = 2 AgCl + MgBr2   65 ± 5 kJ/mol